Relaxed crystal structures (calculated, ±1.2 kcal/mol per atom)

BaMg14Cr
Space group Amm2 (No. 38), 32 atoms in the conventional cell
Cell: a = 10.523 Å, b = 6.360 Å, c = 11.626 Å
Ba ×2 at 0.5000 0.5000 0.6895; neighbours 2 Cr at 3.20 Å, 14 Mg at 3.28–4.28 Å
Mg ×2 at 0.0000 0.5000 0.6643; neighbours 12 Mg at 3.13–3.35 Å
Mg ×2 at 0.0000 0.0000 0.6664; neighbours 12 Mg at 3.17–3.36 Å
Mg ×4 at 0.5000 0.7506 0.4361; neighbours 1 Cr at 3.02 Å, 8 Mg at 3.17–3.47 Å, 2 Ba at 3.28–3.35 Å
Mg ×4 at 0.0000 0.7425 0.4159; neighbours 12 Mg at 3.05–3.41 Å
Mg ×8 at 0.2419 0.7543 0.5764; neighbours 10 Mg at 3.13–3.43 Å, 1 Cr at 3.27 Å, 1 Ba at 3.42 Å
Mg ×4 at 0.2284 0.0000 0.3363; neighbours 11 Mg at 3.05–3.47 Å, 1 Ba at 3.33 Å
Mg ×4 at 0.2699 0.5000 0.3214; neighbours 1 Cr at 3.09 Å, 11 Mg at 3.19–3.41 Å, 2 Ba at 4.28 Å
Cr ×2 at 0.5000 0.0000 0.6567; neighbours 8 Mg at 3.02–3.27 Å, 2 Ba at 3.20 Å
Volume 389.1 Å³ per formula unit, formation energy 50 kcal/mol

BaMg14CrO16
Space group Pm (No. 6), 32 atoms in the conventional cell
Cell: a = 8.256 Å, b = 4.118 Å, c = 10.848 Å, β = 90.36 °
Ba ×1 at 0.9966 0.0000 0.9515; neighbours 5 O at 2.46–2.85 Å
Mg ×1 at 0.0009 0.0000 0.4736; neighbours 6 O at 1.98–2.33 Å
Mg ×1 at 0.5008 0.0000 0.4771; neighbours 6 O at 2.04–2.15 Å
Mg ×1 at 0.2488 0.5000 0.0944; neighbours 5 O at 2.02–2.08 Å
Mg ×1 at 0.7464 0.5000 0.0943; neighbours 5 O at 2.02–2.08 Å
Mg ×1 at 0.2505 0.5000 0.4758; neighbours 6 O at 2.06–2.22 Å
Mg ×1 at 0.7513 0.5000 0.4755; neighbours 6 O at 2.06–2.24 Å
Mg ×1 at 0.0026 0.5000 0.6661; neighbours 5 O at 2.00–2.07 Å
Mg ×1 at 0.5024 0.5000 0.6740; neighbours 5 O at 2.06–2.10 Å
Mg ×1 at 0.9991 0.5000 0.2718; neighbours 6 O at 2.06–2.28 Å
Mg ×1 at 0.4992 0.5000 0.2820; neighbours 6 O at 2.06–2.15 Å
Mg ×1 at 0.2559 0.0000 0.6695; neighbours 5 O at 2.04–2.10 Å
Mg ×1 at 0.7488 0.0000 0.6689; neighbours 5 O at 2.03–2.10 Å
Mg ×1 at 0.2451 0.0000 0.2772; neighbours 6 O at 2.04–2.21 Å
Mg ×1 at 0.7533 0.0000 0.2770; neighbours 6 O at 2.04–2.21 Å
Cr ×1 at 0.4973 0.0000 0.0653; neighbours 5 O at 1.98–2.43 Å
O ×1 at 0.0025 0.0000 0.6884; neighbours 5 Mg at 2.07–2.33 Å, 1 Ba at 2.85 Å
O ×1 at 0.5026 0.0000 0.6754; neighbours 5 Mg at 2.03–2.15 Å
O ×1 at 0.9993 0.0000 0.2906; neighbours 5 Mg at 1.98–2.07 Å
O ×1 at 0.4993 0.0000 0.2890; neighbours 5 Mg at 2.04–2.10 Å, 1 Cr at 2.43 Å
O ×1 at 0.2508 0.5000 0.6808; neighbours 5 Mg at 2.05–2.22 Å
O ×1 at 0.7545 0.5000 0.6816; neighbours 5 Mg at 2.06–2.24 Å
O ×1 at 0.2487 0.5000 0.2809; neighbours 6 Mg at 2.02–2.11 Å
O ×1 at 0.7497 0.5000 0.2808; neighbours 6 Mg at 2.02–2.11 Å
O ×1 at 0.9975 0.5000 0.0750; neighbours 3 Mg at 2.08–2.13 Å, 2 Ba at 2.46 Å
O ×1 at 0.4975 0.5000 0.0838; neighbours 3 Mg at 2.06–2.15 Å, 2 Cr at 2.07 Å
O ×1 at 0.0008 0.5000 0.4816; neighbours 6 Mg at 2.00–2.28 Å
O ×1 at 0.5010 0.5000 0.4804; neighbours 6 Mg at 2.06–2.15 Å
O ×1 at 0.2580 0.0000 0.0781; neighbours 1 Cr at 1.98 Å, 3 Mg at 2.07–2.16 Å, 1 Ba at 2.55 Å
O ×1 at 0.7369 0.0000 0.0780; neighbours 1 Cr at 1.98 Å, 3 Mg at 2.07–2.16 Å, 1 Ba at 2.55 Å
O ×1 at 0.2498 0.0000 0.4809; neighbours 6 Mg at 2.05–2.21 Å
O ×1 at 0.7520 0.0000 0.4808; neighbours 6 Mg at 2.04–2.21 Å
Volume 368.8 Å³ per formula unit, formation energy -2138 kcal/mol

BaMg6CrO8
Space group Amm2 (No. 38), 32 atoms in the conventional cell
Cell: a = 4.059 Å, b = 4.068 Å, c = 22.529 Å
Ba ×2 at 0.5000 0.5000 0.6924; neighbours 10 O at 2.70–3.62 Å
Mg ×2 at 0.0000 0.5000 0.2646; neighbours 4 O at 2.01–2.28 Å
Mg ×2 at 0.0000 0.5000 0.4662; neighbours 6 O at 2.03–2.26 Å
Mg ×2 at 0.5000 0.5000 0.3589; neighbours 6 O at 1.98–2.41 Å
Mg ×2 at 0.5000 0.5000 0.5542; neighbours 5 O at 1.99–2.04 Å
Mg ×2 at 0.0000 0.0000 0.3714; neighbours 5 O at 2.04–2.07 Å
Mg ×2 at 0.0000 0.0000 0.5863; neighbours 5 O at 2.00–2.12 Å
Cr ×2 at 0.5000 0.0000 0.4667; neighbours 6 O at 1.96–2.09 Å
O ×2 at 0.5000 0.0000 0.3795; neighbours 1 Cr at 1.96 Å, 4 Mg at 2.04–2.09 Å
O ×2 at 0.5000 0.0000 0.5593; neighbours 4 Mg at 2.04–2.12 Å, 1 Cr at 2.09 Å, 2 Ba at 3.62 Å
O ×2 at 0.0000 0.5000 0.3659; neighbours 6 Mg at 2.04–2.28 Å
O ×2 at 0.0000 0.5000 0.5634; neighbours 5 Mg at 2.04–2.19 Å, 2 Ba at 3.55 Å
O ×2 at 0.5000 0.5000 0.2711; neighbours 3 Mg at 1.98–2.03 Å, 2 Ba at 2.70 Å
O ×2 at 0.5000 0.5000 0.4660; neighbours 4 Mg at 1.99–2.41 Å, 2 Cr at 2.03 Å
O ×2 at 0.0000 0.0000 0.6753; neighbours 2 Mg at 2.00 Å, 4 Ba at 2.90 Å
O ×2 at 0.0000 0.0000 0.4632; neighbours 2 Cr at 2.03 Å, 3 Mg at 2.04–2.07 Å
Volume 186.0 Å³ per formula unit, formation energy -1000 kcal/mol

Ba2CrMoO6
Space group Fm-3m (No. 225), 40 atoms in the conventional cell
Cell: a = 7.953 Å
Ba ×8 at 0.7500 0.7500 0.2500; neighbours 12 O at 2.81 Å
Cr ×4 at 0.5000 0.5000 0.5000; neighbours 6 O at 2.01 Å
Mo ×4 at 0.0000 0.5000 0.5000; neighbours 6 O at 1.97 Å
O ×24 at 0.0000 0.5000 0.7478; neighbours 1 Mo at 1.97 Å, 1 Cr at 2.01 Å, 4 Ba at 2.81 Å
Volume 125.8 Å³ per formula unit, formation energy -628 kcal/mol
Same arrangement of atoms: Rb2NaLaCl6, Cs2TlBiBr6, TbEu2SnO6, Cs2InSbI6

Ba3Cr2MoO9
Space group P6_3/mmc (No. 194), 30 atoms in the conventional cell
Cell: a = 5.667 Å, c = 13.902 Å
Ba ×2 at 0.0000 0.0000 0.2500; neighbours 12 O at 2.84–2.86 Å
Ba ×4 at 0.3333 0.6667 0.3999; neighbours 12 O at 2.74–3.00 Å
Cr ×4 at 0.6667 0.3333 0.3399; neighbours 6 O at 1.94–2.04 Å, 1 Cr at 2.50 Å
Mo ×2 at 0.0000 0.0000 0.5000; neighbours 6 O at 1.92 Å
O ×6 at 0.5149 0.4851 0.2500; neighbours 2 Cr at 1.94 Å, 4 Ba at 2.74–2.84 Å
O ×12 at 0.1612 0.8388 0.5785; neighbours 1 Mo at 1.92 Å, 1 Cr at 2.04 Å, 4 Ba at 2.85–3.00 Å
Volume 193.3 Å³ per formula unit, formation energy -957 kcal/mol
Same arrangement of atoms: Ba3ZnIr2O9, Ba3HoRu2O9, Ba3NdRu2O9, Ba3DyRu2O9

BaCr2N4
Space group Pa-3 (No. 205), 84 atoms in the conventional cell
Cell: a = 10.652 Å
Ba ×4 at 0.5000 0.5000 0.0000; neighbours 12 N at 3.03–3.32 Å
Ba ×8 at 0.1242 0.8758 0.3758; neighbours 9 N at 2.78–3.07 Å
Cr ×24 at 0.3862 0.6962 0.3484; neighbours 4 N at 1.76–1.83 Å
N ×24 at 0.3740 0.8405 0.2635; neighbours 2 Cr at 1.76–1.79 Å, 3 Ba at 2.94–3.32 Å
N ×24 at 0.4149 0.7282 0.5076; neighbours 2 Cr at 1.76–1.83 Å, 2 Ba at 2.78–3.03 Å
Volume 100.7 Å³ per formula unit, formation energy -70 kcal/mol
Same arrangement of atoms: BaMn2N4

Ba2CrN2
Space group I4/mmm (No. 139), 10 atoms in the conventional cell
Cell: a = 4.095 Å, c = 13.304 Å
Ba ×4 at 0.0000 0.0000 0.1481; neighbours 5 N at 2.89 Å
Cr ×2 at 0.5000 0.5000 0.0000; neighbours 2 N at 1.79 Å
N ×4 at 0.5000 0.5000 0.1344; neighbours 1 Cr at 1.79 Å, 5 Ba at 2.89 Å
Volume 111.6 Å³ per formula unit, formation energy -61 kcal/mol
Same arrangement of atoms: Sr2NiN2, Ba2NiN2, Ba2RuN2, Ba2CuN2

Ba2CrN3
Space group Cmce (No. 64), 48 atoms in the conventional cell
Cell: a = 5.787 Å, b = 11.451 Å, c = 12.842 Å
Ba ×8 at 0.0000 0.4398 0.1432; neighbours 7 N at 2.80–3.13 Å
Ba ×8 at 0.0000 0.1434 0.0817; neighbours 7 N at 2.78–2.92 Å
Cr ×8 at 0.0000 0.2574 0.3340; neighbours 4 N at 1.74–1.83 Å
N ×8 at 0.0000 0.1642 0.4435; neighbours 1 Cr at 1.76 Å, 5 Ba at 2.80–2.92 Å
N ×8 at 0.0000 0.4042 0.3687; neighbours 1 Cr at 1.74 Å, 5 Ba at 2.79–2.93 Å
N ×8 at 0.7500 0.2291 0.2500; neighbours 2 Cr at 1.83 Å, 4 Ba at 2.78–3.13 Å
Volume 106.4 Å³ per formula unit, formation energy -118 kcal/mol